## Crystal structure (calculated, machine-learned potential, ±0.7 kcal/mol per atom)

### Cs3GeF7
Space group P4/mbm (No. 127), 22 atoms in the conventional cell
Cell: a = 8.273 Å, c = 6.187 Å
Cs ×4 at 0.6928 0.1928 0.5000; neighbours 10 F at 2.96–3.16 Å
Cs ×2 at 0.0000 0.0000 0.0000; neighbours 14 F at 3.09–3.60 Å
Ge ×2 at 0.5000 0.0000 0.0000; neighbours 6 F at 1.79 Å
F ×2 at 0.0000 0.0000 0.5000; neighbours 6 Cs at 3.00–3.09 Å
F ×8 at 0.8924 0.3924 0.7938; neighbours 1 Ge at 1.79 Å, 5 Cs at 2.96–3.60 Å
F ×4 at 0.3471 0.8471 0.0000; neighbours 1 Ge at 1.79 Å, 4 Cs at 3.13 Å
Volume 211.7 Å³ per formula unit, formation energy -765 kcal/mol
Same arrangement of atoms: Rb3NiF7, Cs3NiF7, Rb3MnF7, K3SiF7